# Crystal structures (calculated, ±1.2 kcal/mol per atom)

### YbHg
Space group Pm-3m (No. 221), 2 atoms in the conventional cell
Cell: a = 3.705 Å
Yb ×1 at 0.5000 0.5000 0.5000; neighbours 8 Hg at 3.21 Å, 6 Yb at 3.70 Å
Hg ×1 at 0.0000 0.0000 0.0000; neighbours 8 Yb at 3.21 Å
Volume 50.8 Å³ per formula unit, formation energy -30 kcal/mol
Same arrangement of atoms: MgGd, CeZn, LiMg, SmZn

### YbHg2
Space group P6/mmm (No. 191), 3 atoms in the conventional cell
Cell: a = 4.876 Å, c = 3.474 Å
Yb ×1 at 0.0000 0.0000 0.0000; neighbours 12 Hg at 3.31 Å, 2 Yb at 3.47 Å
Hg ×2 at 0.6667 0.3333 0.5000; neighbours 3 Hg at 2.82 Å, 6 Yb at 3.31 Å
Volume 71.5 Å³ per formula unit, formation energy -40 kcal/mol
Same arrangement of atoms: EuHg2, CaHg2, ErHg2